# Relaxed crystal structures (computed, from a machine-learned potential, ±6 kJ/mol per atom)

Er5Rh6Sn18
Space group F-43m (No. 216), 116 atoms in the conventional cell
Cell: a = 13.724 Å
Er ×4; neighbours 12 Sn at 3.41 Å, 6 Rh at 3.50 Å
Er ×16; neighbours 10 Sn at 2.84–3.34 Å, 3 Rh at 2.98 Å, 3 Er at 4.63 Å
Sn ×16; neighbours 3 Rh at 2.75 Å, 3 Er at 3.10 Å, 3 Sn at 3.35 Å
Sn ×4
Sn ×48; neighbours 2 Rh at 2.65 Å, 3 Sn at 2.90–3.23 Å, 3 Er at 3.34–3.41 Å
Sn ×4; neighbours 4 Er at 2.84 Å
Rh ×24; neighbours 6 Sn at 2.65–2.75 Å, 3 Er at 2.98–3.50 Å
Volume 646.2 Å³ per formula unit, formation energy -1737 kJ/mol

Li4Cu3Sn2Nb3O16
Space group P1 (No. 1), 28 atoms in the conventional cell
Cell: a = 5.963 Å, b = 6.147 Å, c = 9.794 Å, α = 92.56 °, β = 90.48 °, γ = 118.73 °
Li ×1; neighbours 3 O at 1.87–1.95 Å
Li ×1; neighbours 4 O at 1.87–2.12 Å
Li ×1; neighbours 3 O at 1.89–1.96 Å
Li ×1; neighbours 4 O at 1.90–2.09 Å
Nb ×1; neighbours 6 O at 1.94–2.03 Å
Nb ×1; neighbours 6 O at 1.88–2.21 Å
Nb ×1; neighbours 6 O at 1.87–2.28 Å
Cu ×1; neighbours 5 O at 1.96–2.32 Å
Cu ×1; neighbours 6 O at 1.96–2.45 Å
Cu ×1; neighbours 3 O at 1.86–2.20 Å
Sn ×1; neighbours 6 O at 2.02–2.30 Å
Sn ×1; neighbours 6 O at 1.98–2.40 Å
O ×1; neighbours 1 Nb at 1.91 Å, 1 Li at 1.96 Å, 1 Sn at 2.03 Å
O ×1; neighbours 1 Li at 1.90 Å, 2 Cu at 1.99 Å, 1 Sn at 2.02 Å
O ×1; neighbours 1 Li at 1.87 Å, 2 Cu at 1.96 Å, 1 Nb at 2.03 Å
O ×1; neighbours 1 Li at 1.89 Å, 1 Nb at 1.94 Å, 2 Cu at 2.01 Å
O ×1; neighbours 1 Li at 1.87 Å, 2 Nb at 1.91–2.05 Å, 1 Cu at 2.20 Å
O ×1; neighbours 1 Cu at 1.92 Å, 1 Li at 1.95 Å, 1 Sn at 2.03 Å, 1 Nb at 2.11 Å
O ×1; neighbours 1 Nb at 2.00 Å, 1 Li at 2.01 Å, 1 Sn at 2.06 Å
O ×1; neighbours 1 Li at 1.96 Å, 1 Nb at 2.02 Å, 1 Sn at 2.04 Å, 1 Cu at 2.45 Å
O ×1; neighbours 1 Li at 1.91 Å, 1 Sn at 1.98 Å, 2 Cu at 2.00 Å
O ×1; neighbours 2 Nb at 1.89–2.21 Å, 1 Sn at 2.30 Å
O ×1; neighbours 1 Cu at 1.86 Å, 1 Li at 1.95 Å, 1 Sn at 2.04 Å, 1 Nb at 2.09 Å
O ×1; neighbours 1 Nb at 1.87 Å, 1 Li at 1.95 Å, 1 Sn at 2.12 Å
O ×1; neighbours 2 Nb at 1.89–2.03 Å, 1 Li at 2.09 Å
O ×1; neighbours 1 Nb at 1.99 Å, 1 Sn at 2.03 Å, 1 Li at 2.12 Å, 1 Cu at 2.32 Å
O ×1; neighbours 2 Nb at 1.88–2.28 Å, 1 Sn at 2.40 Å
O ×1; neighbours 1 Nb at 2.01 Å, 1 Sn at 2.01 Å, 1 Li at 2.02 Å, 1 Cu at 2.36 Å
Volume 314.3 Å³ per formula unit, formation energy -5647 kJ/mol

PdN2O8
Space group Pbca (No. 61), 44 atoms in the conventional cell
Cell: a = 5.123 Å, b = 9.814 Å, c = 11.029 Å
Pd ×4; neighbours 4 O at 1.75–2.04 Å
N ×8; neighbours 3 O at 1.21–1.33 Å
O ×8; neighbours 1 Pd at 1.75 Å
O ×8; neighbours 1 N at 1.33 Å, 1 Pd at 2.04 Å
O ×8; neighbours 1 N at 1.21 Å
O ×8; neighbours 1 N at 1.22 Å
Volume 138.6 Å³ per formula unit, formation energy 160 kJ/mol

Sr2CdPb
Space group Fm-3m (No. 225), 16 atoms in the conventional cell
Cell: a = 8.052 Å
Sr ×8; neighbours 4 Cd at 3.49 Å, 4 Pb at 3.49 Å, 6 Sr at 4.03 Å
Cd ×4; neighbours 8 Sr at 3.49 Å
Pb ×4; neighbours 8 Sr at 3.49 Å
Volume 130.5 Å³ per formula unit, formation energy -214 kJ/mol

Ac2CdGe
Space group Fm-3m (No. 225), 16 atoms in the conventional cell
Cell: a = 7.853 Å
Ac ×8; neighbours 4 Ge at 3.40 Å, 4 Cd at 3.40 Å, 6 Ac at 3.93 Å
Cd ×4; neighbours 8 Ac at 3.40 Å
Ge ×4; neighbours 8 Ac at 3.40 Å
Volume 121.1 Å³ per formula unit, formation energy -168 kJ/mol

Sr2CeO4
Space group Pbam (No. 55), 14 atoms in the conventional cell
Cell: a = 6.089 Å, b = 10.294 Å, c = 3.589 Å
Sr ×4; neighbours 7 O at 2.49–3.02 Å
Ce ×2; neighbours 6 O at 2.18–2.31 Å
O ×4; neighbours 2 Ce at 2.31 Å, 3 Sr at 2.49–3.02 Å
O ×4; neighbours 1 Ce at 2.18 Å, 4 Sr at 2.54 Å
Volume 112.5 Å³ per formula unit, formation energy -2308 kJ/mol

Na3YSi6O15
Space group C2/m (No. 12), 100 atoms in the conventional cell
Cell: a = 18.391 Å, b = 8.325 Å, c = 10.403 Å, β = 123.93 °
Na ×8; neighbours 6 O at 2.25–2.55 Å
Na ×4; neighbours 5 O at 2.48–2.54 Å
Y ×2; neighbours 6 O at 2.22–2.25 Å
Y ×2; neighbours 6 O at 2.24 Å
Si ×8; neighbours 4 O at 1.57–1.66 Å
Si ×8; neighbours 4 O at 1.58–1.64 Å
Si ×4; neighbours 4 O at 1.58–1.64 Å
Si ×4; neighbours 4 O at 1.58–1.65 Å
O ×4; neighbours 2 Si at 1.64 Å
O ×4; neighbours 2 Si at 1.66 Å, 1 Na at 2.54 Å
O ×8; neighbours 2 Si at 1.64 Å, 1 Na at 2.48 Å
O ×4; neighbours 1 Si at 1.58 Å, 1 Y at 2.22 Å, 2 Na at 2.41 Å
O ×4; neighbours 1 Si at 1.58 Å, 1 Y at 2.24 Å, 2 Na at 2.39 Å
O ×8; neighbours 2 Si at 1.63 Å, 1 Na at 2.54 Å
O ×8; neighbours 2 Si at 1.63 Å, 1 Na at 2.55 Å
O ×8; neighbours 1 Si at 1.58 Å, 1 Y at 2.25 Å, 2 Na at 2.29–2.54 Å
O ×8; neighbours 1 Si at 1.57 Å, 1 Na at 2.25 Å, 1 Y at 2.25 Å
O ×4; neighbours 2 Si at 1.62 Å
Volume 330.4 Å³ per formula unit, formation energy -7548 kJ/mol

CaPd3B
Space group Pm-3m (No. 221), 5 atoms in the conventional cell
Cell: a = 4.250 Å
Ca ×1; neighbours 12 Pd at 3.01 Å, 6 Ca at 4.25 Å
B ×1; neighbours 6 Pd at 2.12 Å
Pd ×3; neighbours 2 B at 2.12 Å, 8 Pd at 3.01 Å, 4 Ca at 3.01 Å
Volume 76.8 Å³ per formula unit, formation energy -255 kJ/mol


# Relaxed crystal structures (±5 kJ/mol per atom)

### Li6Co11O2F24
Space group P1 (No. 1), 43 atoms in the conventional cell
Cell: a = 7.948 Å, b = 7.955 Å, c = 8.540 Å, α = 74.36 °, β = 71.60 °, γ = 86.07 °
Li ×1 at 0.1213 0.4085 0.7524; neighbours 3 F at 1.86–1.96 Å, 1 O at 1.92 Å
Li ×1 at 0.2124 0.0633 0.5435; neighbours 4 F at 1.80–2.05 Å
Li ×1 at 0.7305 0.3466 0.0931; neighbours 4 F at 1.83–2.00 Å
Li ×1 at 0.2764 0.6566 0.9000; neighbours 4 F at 1.81–1.91 Å
Li ×1 at 0.7925 0.9520 0.4453; neighbours 4 F at 1.84–1.89 Å
Li ×1 at 0.8860 0.5739 0.2610; neighbours 4 F at 1.81–2.05 Å
Co ×1 at 0.1340 0.2599 0.1447; neighbours 1 O at 1.96 Å, 5 F at 1.98–2.38 Å
Co ×1 at 0.2070 0.8363 0.2633; neighbours 1 O at 1.98 Å, 5 F at 1.99–2.21 Å
Co ×1 at 0.0026 0.0088 0.0031; neighbours 1 O at 1.91 Å, 5 F at 2.06–2.14 Å
Co ×1 at 0.3175 0.4768 0.2893; neighbours 1 O at 2.00 Å, 5 F at 2.00–2.17 Å
Co ×1 at 0.4418 0.7014 0.4793; neighbours 5 F at 1.98–2.22 Å, 1 O at 1.99 Å
Co ×1 at 0.3750 0.0837 0.8774; neighbours 1 O at 1.95 Å, 5 F at 2.00–2.15 Å
Co ×1 at 0.5964 0.9055 0.1323; neighbours 1 O at 1.95 Å, 5 F at 2.01–2.14 Å
Co ×1 at 0.5543 0.2983 0.5101; neighbours 6 F at 1.95–2.14 Å
Co ×1 at 0.6942 0.5405 0.6974; neighbours 6 F at 1.99–2.12 Å
Co ×1 at 0.7924 0.1559 0.7469; neighbours 6 F at 1.95–2.15 Å
Co ×1 at 0.8828 0.7475 0.8329; neighbours 5 F at 1.93–2.09 Å
O ×1 at 0.1546 0.2105 0.9265; neighbours 3 Co at 1.91–1.96 Å, 1 Li at 1.92 Å
O ×1 at 0.4312 0.7077 0.2480; neighbours 4 Co at 1.95–2.00 Å
F ×1 at 0.9982 0.9950 0.2525; neighbours 1 Li at 1.89 Å, 3 Co at 2.03–2.26 Å
F ×1 at 0.0780 0.6113 0.3220; neighbours 1 Li at 1.83 Å, 2 Co at 1.99–2.10 Å
F ×1 at 0.0946 0.6122 0.8251; neighbours 2 Li at 1.84–1.86 Å, 1 Co at 1.93 Å
F ×1 at 0.1724 0.2469 0.3712; neighbours 1 Li at 1.86 Å, 2 Co at 2.03–2.06 Å
F ×1 at 0.2265 0.8580 0.4886; neighbours 1 Li at 1.80 Å, 2 Co at 2.03 Å
F ×1 at 0.3009 0.4663 0.0628; neighbours 1 Li at 1.81 Å, 2 Co at 2.00 Å
F ×1 at 0.3721 0.0612 0.1253; neighbours 4 Co at 2.07–2.38 Å
F ×1 at 0.3253 0.4514 0.5467; neighbours 1 Li at 1.95 Å, 3 Co at 2.11–2.17 Å
F ×1 at 0.2217 0.8523 0.9965; neighbours 1 Li at 1.91 Å, 3 Co at 2.07–2.21 Å
F ×1 at 0.3892 0.0940 0.6367; neighbours 1 Li at 1.88 Å, 2 Co at 1.99 Å
F ×1 at 0.4705 0.6728 0.7074; neighbours 1 Li at 1.85 Å, 2 Co at 1.98 Å
F ×1 at 0.5354 0.3257 0.2821; neighbours 1 Li at 1.83 Å, 2 Co at 1.95–2.03 Å
F ×1 at 0.6205 0.9064 0.3595; neighbours 1 Li at 1.84 Å, 2 Co at 2.01–2.06 Å
F ×1 at 0.7635 0.1301 0.0110; neighbours 1 Li at 2.00 Å, 3 Co at 2.06–2.15 Å
F ×1 at 0.5622 0.2974 0.7586; neighbours 4 Co at 2.07–2.14 Å
F ×1 at 0.6784 0.5341 0.4607; neighbours 1 Li at 1.93 Å, 3 Co at 2.06–2.22 Å
F ×1 at 0.6194 0.9480 0.8742; neighbours 3 Co at 2.05–2.15 Å
F ×1 at 0.8483 0.7838 0.0747; neighbours 1 Li at 2.05 Å, 3 Co at 2.08–2.14 Å
F ×1 at 0.7115 0.5466 0.9255; neighbours 1 Li at 1.87 Å, 2 Co at 1.99–2.01 Å
F ×1 at 0.7645 0.1478 0.5270; neighbours 1 Li at 1.84 Å, 2 Co at 1.98–2.01 Å
F ×1 at 0.8337 0.7664 0.6154; neighbours 1 Li at 1.86 Å, 2 Co at 1.98–2.01 Å
F ×1 at 0.9051 0.3830 0.1795; neighbours 2 Li at 1.81–1.84 Å, 1 Co at 1.98 Å
F ×1 at 0.9078 0.3822 0.6929; neighbours 2 Co at 1.95–2.04 Å, 1 Li at 1.96 Å
F ×1 at 0.9974 0.9936 0.7578; neighbours 3 Co at 2.02–2.14 Å, 1 Li at 2.05 Å
Volume 493.3 Å³ per formula unit, formation energy -9930 kJ/mol

---

### MgTi
Space group P2_1/m (No. 11), 12 atoms in the conventional cell
Cell: a = 5.984 Å, b = 4.800 Å, c = 8.272 Å, β = 100.10 °
Mg ×2 at 0.5314 0.7500 0.1110; neighbours 7 Mg at 2.95–3.17 Å, 5 Ti at 3.05–3.35 Å
Mg ×2 at 0.0239 0.7500 0.1099; neighbours 7 Mg at 2.95–3.18 Å, 5 Ti at 3.06–3.34 Å
Mg ×2 at 0.6913 0.7500 0.7653; neighbours 6 Ti at 2.96–3.02 Å, 6 Mg at 3.01–3.18 Å
Ti ×2 at 0.1891 0.7500 0.7444; neighbours 4 Ti at 2.80–2.87 Å, 8 Mg at 2.98–3.35 Å
Ti ×2 at 0.1318 0.2500 0.5505; neighbours 9 Ti at 2.83–3.07 Å, 3 Mg at 2.99–3.15 Å
Ti ×2 at 0.6455 0.2500 0.5520; neighbours 7 Ti at 2.80–3.07 Å, 5 Mg at 2.96–3.15 Å
Volume 39.0 Å³ per formula unit, formation energy 21 kJ/mol

---

### Zr2Sn
Space group P2_1/m (No. 11), 24 atoms in the conventional cell
Cell: a = 8.373 Å, b = 5.245 Å, c = 12.522 Å, β = 99.51 °
Zr ×2 at 0.7306 0.7500 0.9018; neighbours 4 Sn at 3.03–3.17 Å, 8 Zr at 3.05–3.30 Å
Zr ×2 at 0.7508 0.7500 0.6609; neighbours 4 Sn at 2.93–3.13 Å, 10 Zr at 3.05–4.27 Å
Zr ×2 at 0.9609 0.2500 0.9281; neighbours 2 Sn at 3.00–3.03 Å, 10 Zr at 3.05–3.30 Å
Zr ×2 at 0.9792 0.2500 0.6871; neighbours 3 Sn at 2.99–3.10 Å, 9 Zr at 3.05–3.47 Å
Zr ×2 at 0.9121 0.2500 0.1773; neighbours 9 Zr at 3.00–3.30 Å, 3 Sn at 3.12–3.15 Å
Zr ×2 at 0.9247 0.2500 0.4362; neighbours 4 Sn at 3.07–3.19 Å, 10 Zr at 3.09–4.27 Å
Zr ×2 at 0.3992 0.7500 0.4754; neighbours 5 Sn at 2.96–3.18 Å, 7 Zr at 3.09–3.47 Å
Zr ×2 at 0.3917 0.7500 0.9874; neighbours 7 Zr at 3.00–3.30 Å, 5 Sn at 3.01–3.31 Å
Sn ×2 at 0.7322 0.7500 0.4254; neighbours 8 Zr at 2.93–3.18 Å, 2 Sn at 3.34 Å
Sn ×2 at 0.7087 0.7500 0.1406; neighbours 8 Zr at 3.01–3.12 Å, 3 Sn at 3.35–3.38 Å
Sn ×2 at 0.3494 0.7500 0.2303; neighbours 8 Zr at 3.00–3.13 Å, 3 Sn at 3.29–3.38 Å
Sn ×2 at 0.4122 0.7500 0.7259; neighbours 6 Zr at 3.08–3.31 Å, 6 Sn at 3.29–3.35 Å
Volume 67.8 Å³ per formula unit, formation energy -77 kJ/mol

---

### Li4CuMn5P6O24
Space group P1 (No. 1), 40 atoms in the conventional cell
Cell: a = 8.118 Å, b = 8.390 Å, c = 8.615 Å, α = 95.68 °, β = 114.52 °, γ = 117.80 °
Li ×1 at 0.4942 0.2609 0.3982; neighbours 5 O at 2.04–2.19 Å
Li ×1 at 0.5076 0.7260 0.6312; neighbours 4 O at 1.98–2.08 Å
Li ×1 at 0.0965 0.4100 0.8976; neighbours 6 O at 2.00–2.47 Å
Li ×1 at 0.7635 0.1229 0.1131; neighbours 4 O at 1.92–2.14 Å
Mn ×1 at 0.9986 0.0203 0.9483; neighbours 6 O at 2.13–2.57 Å
Mn ×1 at 0.7023 0.6425 0.3418; neighbours 6 O at 1.91–2.52 Å
Mn ×1 at 0.0334 0.5243 0.5301; neighbours 6 O at 2.05–2.61 Å
Mn ×1 at 0.3054 0.8538 0.1535; neighbours 6 O at 1.86–2.30 Å
Mn ×1 at 0.3054 0.3292 0.6848; neighbours 5 O at 2.06–2.28 Å
Cu ×1 at 0.6384 0.1536 0.7737; neighbours 4 O at 1.90–2.00 Å
P ×1 at 0.2167 0.9115 0.4626; neighbours 4 O at 1.53 Å
P ×1 at 0.8054 0.5601 0.7616; neighbours 4 O at 1.52–1.55 Å
P ×1 at 0.4714 0.2455 0.0508; neighbours 4 O at 1.51–1.57 Å
P ×1 at 0.5270 0.7511 0.9694; neighbours 4 O at 1.50–1.56 Å
P ×1 at 0.2261 0.4604 0.2517; neighbours 4 O at 1.52–1.54 Å
P ×1 at 0.7815 0.0624 0.5263; neighbours 4 O at 1.52–1.57 Å
O ×1 at 0.5913 0.5406 0.7101; neighbours 1 P at 1.52 Å, 1 Li at 2.04 Å, 1 Mn at 2.06 Å
O ×1 at 0.3060 0.2811 0.9204; neighbours 1 P at 1.53 Å, 2 Mn at 2.11–2.57 Å, 1 Li at 2.36 Å
O ×1 at 0.3003 0.1256 0.5202; neighbours 1 P at 1.53 Å, 1 Mn at 2.08 Å, 1 Li at 2.19 Å
O ×1 at 0.1443 0.8361 0.2612; neighbours 1 P at 1.53 Å, 1 Mn at 1.86 Å
O ×1 at 0.3977 0.8948 0.6007; neighbours 1 P at 1.54 Å, 1 Cu at 1.93 Å, 1 Li at 1.98 Å
O ×1 at 0.0177 0.7768 0.4760; neighbours 1 P at 1.54 Å, 2 Mn at 1.94–2.26 Å
O ×1 at 0.9999 0.7693 0.8852; neighbours 1 P at 1.54 Å, 2 Mn at 2.13–2.30 Å
O ×1 at 0.8003 0.5010 0.5827; neighbours 1 P at 1.55 Å, 1 Li at 2.04 Å, 2 Mn at 2.05–2.52 Å
O ×1 at 0.4923 0.8852 0.0694; neighbours 1 P at 1.55 Å, 1 Mn at 1.86 Å, 1 Li at 2.01 Å
O ×1 at 0.6799 0.4195 0.2269; neighbours 1 P at 1.56 Å, 2 Mn at 1.92–2.61 Å
O ×1 at 0.6779 0.8832 0.9098; neighbours 1 P at 1.54 Å, 2 Li at 2.08–2.14 Å, 1 Mn at 2.15 Å
O ×1 at 0.2499 0.6012 0.1482; neighbours 1 P at 1.54 Å, 1 Mn at 1.94 Å, 1 Li at 2.00 Å
O ×1 at 0.8374 0.4256 0.8603; neighbours 1 P at 1.53 Å, 1 Cu at 1.90 Å, 1 Li at 2.06 Å
O ×1 at 0.3388 0.1015 0.1209; neighbours 1 P at 1.57 Å, 2 Mn at 2.03–2.22 Å, 1 Li at 2.09 Å
O ×1 at 0.3014 0.5839 0.7995; neighbours 1 P at 1.56 Å, 1 Li at 2.18 Å, 2 Mn at 2.22–2.28 Å
O ×1 at 0.5512 0.1688 0.9529; neighbours 1 P at 1.51 Å, 1 Li at 1.94 Å, 1 Cu at 1.96 Å
O ×1 at 0.2062 0.5178 0.4126; neighbours 1 P at 1.52 Å, 1 Li at 2.03 Å, 1 Mn at 2.06 Å
O ×1 at 0.0319 0.2564 0.1153; neighbours 1 P at 1.53 Å, 2 Li at 1.92–2.47 Å, 1 Mn at 2.16 Å
O ×1 at 0.9708 0.2119 0.5105; neighbours 1 P at 1.54 Å, 2 Mn at 2.10–2.40 Å
O ×1 at 0.5838 0.0662 0.4107; neighbours 1 P at 1.52 Å, 1 Li at 2.07 Å, 1 Mn at 2.12 Å
O ×1 at 0.8498 0.1248 0.7320; neighbours 1 P at 1.57 Å, 1 Cu at 2.00 Å, 1 Li at 2.06 Å, 1 Mn at 2.27 Å
O ×1 at 0.7276 0.8560 0.4778; neighbours 1 P at 1.54 Å, 1 Mn at 1.91 Å
O ×1 at 0.6361 0.6780 0.1004; neighbours 1 P at 1.50 Å, 1 Mn at 2.01 Å
O ×1 at 0.4342 0.4605 0.3244; neighbours 1 P at 1.54 Å, 1 Mn at 1.92 Å, 1 Li at 2.04 Å
Volume 439.9 Å³ per formula unit, formation energy -9236 kJ/mol